# Crystal structures of Sr2ScNbO6 (computed, machine-learned potential, ±7 meV/atom)

1) P2_1/c, 129.1 Å³ per formula unit, energy above the lowest 0 meV/atom; a = 5.676 Å, b = 5.678 Å, c = 9.817 Å, β = 125.3 °
   Sr (0.254, 0.521, 0.250): 12 O at 2.53–3.25 Å
   Sc (0.000, 0.000, 0.000): 6 O at 2.09 Å
   Nb (0.500, 0.000, 0.500): 6 O at 1.98 Å
   O (0.261, 0.284, 0.031): 1 Nb at 1.98 Å, 1 Sc at 2.09 Å, 4 Sr at 2.56–3.24 Å
   O (0.197, 0.990, 0.257): 1 Nb at 1.98 Å, 1 Sc at 2.09 Å, 4 Sr at 2.53–3.16 Å
   O (0.316, 0.771, 0.032): 1 Nb at 1.98 Å, 1 Sc at 2.09 Å, 4 Sr at 2.55–3.25 Å

2) Fm-3m, 130.7 Å³ per formula unit, energy above the lowest 21 meV/atom; a = 8.056 Å
   Sr (0.250, 0.750, 0.750): 12 O at 2.85 Å
   Sc (0.000, 0.500, 0.500): 6 O at 2.06 Å
   Nb (0.500, 0.500, 0.500): 6 O at 1.97 Å
   O (0.256, 0.500, 0.500): 1 Nb at 1.97 Å, 1 Sc at 2.06 Å, 4 Sr at 2.85 Å

# Crystal structures of NdScSi (±0.5 kcal/mol)

a) I4/mmm, 71.5 Å³ per formula unit, relative energy 0.0 kcal/mol
   Nd: 5 Si at 3.14–3.15 Å, 4 Sc at 3.50 Å, 8 Nd at 3.79–4.27 Å
   Sc: 4 Si at 2.87 Å, 4 Sc at 3.02 Å, 4 Nd at 3.50 Å
   Si: 4 Sc at 2.87 Å, 5 Nd at 3.14–3.15 Å
b) I4/mmm, 74.0 Å³ per formula unit, relative energy 29.2 kcal/mol
   Nd: 4 Si at 3.05 Å, 5 Sc at 3.27–3.46 Å, 9 Nd at 4.02–4.58 Å
   Sc: 4 Si at 2.78 Å, 1 Sc at 3.16 Å, 5 Nd at 3.27–3.46 Å
   Si: 4 Sc at 2.78 Å, 4 Nd at 3.05 Å

# Crystal structures of ScNiP

1) Pnma, 41.5 Å³ per formula unit, energy above the lowest 0.0 kcal/mol
   Sc: 5 P at 2.64–2.68 Å, 6 Ni at 2.77–2.97 Å, 6 Sc at 3.22–3.72 Å
   Ni: 4 P at 2.33–2.41 Å, 2 Ni at 2.71 Å, 6 Sc at 2.77–2.97 Å
   P: 4 Ni at 2.33–2.41 Å, 5 Sc at 2.64–2.68 Å

2) F-43m, 45.1 Å³ per formula unit, energy above the lowest 12.9 kcal/mol
   Sc: 4 Ni at 2.45 Å, 6 P at 2.83 Å, 12 Sc at 4.00 Å
   Ni: 4 P at 2.45 Å, 4 Sc at 2.45 Å
   P: 4 Ni at 2.45 Å, 6 Sc at 2.83 Å

# Relaxed crystal structures (±5 kJ/mol per atom)

### Sc3Ni2Si4
Space group Pnma (No. 62), 36 atoms in the conventional cell
Cell: a = 11.644 Å, b = 3.960 Å, c = 11.897 Å
Sc ×4; neighbours 8 Si at 2.68–3.37 Å, 5 Ni at 2.84–2.92 Å, 6 Sc at 3.19–3.96 Å
Sc ×4; neighbours 7 Si at 2.62–2.85 Å, 3 Ni at 2.85–3.03 Å, 7 Sc at 3.19–3.96 Å
Sc ×4; neighbours 8 Si at 2.83–3.03 Å, 5 Ni at 3.05–3.56 Å, 7 Sc at 3.28–3.96 Å
Si ×4; neighbours 3 Ni at 2.33–2.36 Å, 2 Si at 2.52 Å, 5 Sc at 2.62–3.37 Å
Si ×4; neighbours 3 Ni at 2.27–2.35 Å, 1 Si at 2.42 Å, 6 Sc at 2.79–3.18 Å
Si ×4; neighbours 1 Ni at 2.33 Å, 2 Si at 2.40 Å, 6 Sc at 2.75–2.85 Å
Si ×4; neighbours 2 Ni at 2.30–2.42 Å, 1 Si at 2.40 Å, 6 Sc at 2.68–2.89 Å
Ni ×4; neighbours 5 Si at 2.33–2.42 Å, 7 Sc at 2.92–3.56 Å
Ni ×4; neighbours 4 Si at 2.27–2.35 Å, 6 Sc at 2.84–3.24 Å, 2 Ni at 2.93 Å
Volume 137.1 Å³ per formula unit, formation energy -729 kJ/mol

### Sc6Ni16Si7
Space group Fm-3m (No. 225), 116 atoms in the conventional cell
Cell: a = 11.394 Å
Sc ×24; neighbours 8 Ni at 2.74–2.76 Å, 5 Si at 2.89–3.31 Å, 4 Sc at 3.37 Å
Si ×4; neighbours 8 Ni at 2.35 Å, 6 Sc at 3.31 Å
Si ×24; neighbours 8 Ni at 2.33–2.51 Å, 4 Sc at 2.89 Å
Ni ×32; neighbours 4 Si at 2.35–2.51 Å, 6 Ni at 2.54–2.72 Å, 3 Sc at 2.74 Å
Ni ×32; neighbours 3 Si at 2.33 Å, 6 Ni at 2.54–2.61 Å, 3 Sc at 2.76 Å
Volume 369.8 Å³ per formula unit, formation energy -2143 kJ/mol
Same arrangement of atoms: Nb6Ni16Ge7, Sc6Ru7Al16, Zr6Co16Si7, Zr6Co7Al16

### Sc3Ni2Si3
Space group Cmcm (No. 63), 32 atoms in the conventional cell
Cell: a = 3.957 Å, b = 9.648 Å, c = 13.058 Å
Sc ×8; neighbours 7 Si at 2.78–3.05 Å, 4 Ni at 2.82–2.96 Å, 7 Sc at 3.24–3.96 Å
Sc ×4; neighbours 5 Si at 2.76–2.87 Å, 4 Ni at 2.90 Å, 8 Sc at 3.24–3.96 Å
Si ×4; neighbours 2 Ni at 2.38 Å, 7 Sc at 2.78–2.87 Å
Si ×8; neighbours 3 Ni at 2.29–2.45 Å, 1 Si at 2.46 Å, 6 Sc at 2.76–3.05 Å
Ni ×8; neighbours 4 Si at 2.29–2.45 Å, 6 Sc at 2.82–2.96 Å
Volume 124.6 Å³ per formula unit, formation energy -689 kJ/mol

### Sc3NiSi3
Space group C2/m (No. 12), 28 atoms in the conventional cell
Cell: a = 9.775 Å, b = 3.964 Å, c = 12.735 Å, β = 110.28 °
Sc ×4; neighbours 7 Si at 2.73–2.93 Å, 10 Sc at 3.23–3.96 Å
Sc ×4; neighbours 7 Si at 2.72–3.15 Å, 4 Ni at 2.85–2.90 Å, 7 Sc at 3.29–3.96 Å
Sc ×4; neighbours 6 Si at 2.73–2.85 Å, 2 Ni at 3.01 Å, 9 Sc at 3.23–3.96 Å
Si ×4; neighbours 1 Ni at 2.37 Å, 1 Si at 2.43 Å, 7 Sc at 2.72–2.85 Å
Si ×4; neighbours 3 Ni at 2.29–2.41 Å, 1 Si at 2.44 Å, 6 Sc at 2.73–3.15 Å
Si ×4; neighbours 2 Si at 2.43 Å, 7 Sc at 2.73–2.93 Å
Ni ×4; neighbours 4 Si at 2.29–2.41 Å, 6 Sc at 2.85–3.01 Å
Volume 115.7 Å³ per formula unit, formation energy -593 kJ/mol

### Sc6Ni18Si11
Space group Immm (No. 71), 140 atoms in the conventional cell
Cell: a = 7.998 Å, b = 12.177 Å, c = 17.905 Å
Sc ×4; neighbours 10 Ni at 2.69–2.90 Å, 5 Si at 2.88–3.40 Å, 3 Sc at 3.24–3.87 Å
Sc ×8; neighbours 11 Ni at 2.66–3.45 Å, 7 Si at 2.78–3.24 Å, 1 Sc at 3.87 Å
Sc ×4; neighbours 6 Si at 2.65–2.97 Å, 10 Ni at 2.72–2.96 Å, 1 Sc at 3.24 Å
Sc ×8; neighbours 9 Ni at 2.64–2.92 Å, 7 Si at 2.76–3.25 Å, 1 Sc at 3.26 Å
Si ×8; neighbours 6 Ni at 2.18–2.42 Å, 3 Sc at 2.69–2.78 Å
Si ×4; neighbours 8 Ni at 2.36–2.46 Å, 2 Sc at 2.97 Å
Si ×16; neighbours 7 Ni at 2.32–2.59 Å, 1 Si at 2.60 Å, 4 Sc at 2.84–3.09 Å
Si ×4; neighbours 8 Ni at 2.35–2.44 Å, 2 Sc at 2.95 Å
Si ×8; neighbours 6 Ni at 2.23–2.44 Å, 2 Si at 2.60 Å, 4 Sc at 2.65–3.24 Å
Si ×2; neighbours 8 Ni at 2.36–2.55 Å, 4 Sc at 2.76 Å
Si ×2; neighbours 8 Ni at 2.29–2.53 Å, 6 Sc at 3.25–3.40 Å
Ni ×16; neighbours 5 Si at 2.36–2.59 Å, 5 Ni at 2.53–3.05 Å, 3 Sc at 2.64–2.96 Å
Ni ×8; neighbours 4 Si at 2.23–2.36 Å, 5 Ni at 2.44–2.56 Å, 3 Sc at 2.79–3.24 Å
Ni ×8; neighbours 3 Si at 2.18–2.37 Å, 6 Ni at 2.50–2.66 Å, 3 Sc at 2.69–2.94 Å
Ni ×4; neighbours 4 Si at 2.36–2.41 Å, 5 Ni at 2.72–2.89 Å, 4 Sc at 2.72–2.92 Å
Ni ×8; neighbours 4 Si at 2.35–2.53 Å, 4 Sc at 2.76–3.00 Å, 5 Ni at 2.79–2.83 Å
Ni ×8; neighbours 4 Si at 2.29–2.55 Å, 6 Ni at 2.53–2.79 Å, 3 Sc at 2.66–2.75 Å
Ni ×4; neighbours 6 Si at 2.28–2.46 Å, 5 Ni at 2.46–2.54 Å, 2 Sc at 3.45 Å
Ni ×16; neighbours 4 Si at 2.32–2.52 Å, 4 Ni at 2.53–2.90 Å, 4 Sc at 2.66–2.84 Å
Volume 435.9 Å³ per formula unit, formation energy -2578 kJ/mol

### ScNiSn
Space group P-62m (No. 189), 9 atoms in the conventional cell
Cell: a = 7.159 Å, c = 3.529 Å
Sc ×3; neighbours 5 Ni at 2.82 Å, 6 Sn at 2.97–3.07 Å, 6 Sc at 3.53–3.81 Å
Ni ×1; neighbours 6 Sn at 2.62 Å, 3 Sc at 2.83 Å
Ni ×2; neighbours 3 Sn at 2.64 Å, 6 Sc at 2.82 Å
Sn ×3; neighbours 4 Ni at 2.62–2.64 Å, 6 Sc at 2.97–3.07 Å, 2 Sn at 3.35 Å
Volume 52.2 Å³ per formula unit, formation energy -208 kJ/mol
Same arrangement of atoms: TbNiIn, PrPdIn, ErRhSn, SmAuCd

### Sc2Ni2Sn
Space group P4/mbm (No. 127), 10 atoms in the conventional cell
Cell: a = 7.084 Å, c = 3.346 Å
Sc ×4; neighbours 6 Ni at 2.65–2.69 Å, 4 Sn at 3.12 Å, 7 Sc at 3.35–3.72 Å
Ni ×4; neighbours 1 Ni at 2.49 Å, 6 Sc at 2.65–2.69 Å, 2 Sn at 2.80 Å
Sn ×2; neighbours 4 Ni at 2.80 Å, 8 Sc at 3.12 Å, 2 Sn at 3.35 Å
Volume 84.0 Å³ per formula unit, formation energy -311 kJ/mol
Same arrangement of atoms: Lu2Pd2Pb, Y2Pd2Pb

### ScTiNi2Sn2
Space group R3m (No. 160), 18 atoms in the conventional cell
Cell: a = 4.232 Å, c = 21.015 Å
Sc ×3; neighbours 4 Ni at 2.63 Å, 6 Sn at 3.01–3.06 Å, 6 Sc at 4.23 Å
Ti ×3; neighbours 4 Ni at 2.57 Å, 6 Sn at 2.97–2.99 Å
Ni ×3; neighbours 4 Sn at 2.52–2.60 Å, 3 Ti at 2.57 Å, 1 Sc at 2.65 Å
Ni ×3; neighbours 1 Ti at 2.58 Å, 4 Sn at 2.59–2.74 Å, 3 Sc at 2.63 Å
Sn ×3; neighbours 4 Ni at 2.52–2.59 Å, 3 Ti at 2.99 Å, 3 Sc at 3.06 Å
Sn ×3; neighbours 4 Ni at 2.60–2.74 Å, 3 Ti at 2.97 Å, 3 Sc at 3.01 Å
Volume 108.7 Å³ per formula unit, formation energy -361 kJ/mol
Same arrangement of atoms: ScNbNi2Sn2

# Crystal structures of ScNi3 (±0.6 kcal/mol)

A) Pm-3m, 50.5 Å³ per formula unit, relative energy 0.0 kcal/mol; a = 3.696 Å
   Sc (0.500, 0.500, 0.500): 12 Ni at 2.61 Å, 6 Sc at 3.70 Å
   Ni (0.500, 0.000, 0.000): 4 Sc at 2.61 Å, 8 Ni at 2.61 Å
B) P6_3/mmc, 51.0 Å³ per formula unit, relative energy 0.3 kcal/mol; a = 5.294 Å, c = 4.205 Å
   Sc (0.667, 0.333, 0.250): 12 Ni at 2.65 Å, 8 Sc at 3.71–4.21 Å
   Ni (0.313, 0.156, 0.750): 8 Ni at 2.48–2.81 Å, 4 Sc at 2.65 Å

# Median bond lengths in relaxed crystals

bond  neighbours  average length, median (Å)  average length, middle 80% (Å)  crystals  example
Sc–O  4           1.98                        1.94–2.07                       20        Y3Sc3Ga2O12
Ti–O  4           1.83                        1.80–1.95                       178       Sr2Cu2TiO7
V–O   4           1.72                        1.70–1.80                       1129      Na2Ba6Nb2V2O17
Cr–O  4           1.70                        1.65–2.03                       748       Hg2Cr2H2O9
Mn–O  4           2.01                        1.69–2.07                       673       YMn2O4
Fe–O  4           1.89                        1.85–2.01                       1019      NaFeO2
Co–O  4           1.94                        1.82–1.99                       655       Li3Co3Ti6O16
Ni–O  4           1.94                        1.83–2.01                       310       BaNiO2
Cu–O  4           1.94                        1.84–2.01                       1730      Ba2Cu4TmO8
Zn–O  4           1.98                        1.94–2.05                       1337      Zn2V3O8

# Mixtures of solids and their lowest-energy products at 0 K

Sc2O3 + Zn: no products of lower energy found
HfCl4 + Fe: no products of lower energy found
AcCl3 + AsCl5: no products of lower energy found

# Crystal structures of Sc2O3 (±3 kJ/mol)

1) C2/m, 54.9 Å³ per formula unit, relative energy 33.6 kJ/mol
   Sc: 6 to 7 O at 2.03–2.55 Å
   O: 4 to 6 Sc at 2.03–2.55 Å
2) R-3, 61.1 Å³ per formula unit, relative energy 49.7 kJ/mol
   Sc: 6 O at 2.04–2.23 Å
   O: 4 Sc at 2.04–2.23 Å
3) Pna2_1, 61.1 Å³ per formula unit, relative energy 52.1 kJ/mol
   Sc: 4 to 6 O at 1.96–2.45 Å
   O: 3 to 5 Sc at 1.96–2.45 Å
4) P-3m1, 54.5 Å³ per formula unit, relative energy 65.6 kJ/mol
   Sc: 7 O at 2.02–2.39 Å
   O: 4 to 6 Sc at 2.02–2.39 Å
5) R-3c, 57.9 Å³ per formula unit, relative energy 16.8 kJ/mol
   Sc: 6 O at 2.06–2.18 Å
   O: 4 Sc at 2.06–2.18 Å
6) Ia-3, 59.0 Å³ per formula unit, relative energy 0.0 kJ/mol
   Sc: 6 O at 2.08–2.15 Å
   O: 4 Sc at 2.08–2.15 Å